## Polymorphs of CuAsSe2 (computed, machine-learned potential, ±0.6 kcal/mol)

1) C2, 88.5 Å³ per formula unit, energy above the lowest 0.0 kcal/mol; a = 12.612 Å, b = 4.835 Å, c = 5.938 Å, β = 102.1 °
   Cu (0.375, 0.865, 0.668): 4 Se at 2.43–2.47 Å
   As (0.381, 0.327, 0.152): 3 Se at 2.35–2.49 Å
   Se (0.500, 0.140, 0.500): 2 Cu at 2.43 Å, 2 As at 2.46 Å
   Se (0.278, 0.658, 0.302): 1 As at 2.35 Å, 2 Cu at 2.43–2.47 Å
   Se (0.500, 0.660, 0.000): 2 Cu at 2.46 Å, 2 As at 2.49 Å
2) R3m, 92.6 Å³ per formula unit, energy above the lowest 7.5 kcal/mol; a = 4.340 Å, c = 17.025 Å
   Cu (0.667, 0.333, 0.843): 4 Se at 2.45–2.54 Å
   As (0.333, 0.667, 0.673): 4 Se at 2.35–2.55 Å
   Se (0.000, 0.000, 0.868): 1 As at 2.35 Å, 3 Cu at 2.54 Å
   Se (0.667, 0.333, 0.699): 1 Cu at 2.45 Å, 3 As at 2.55 Å
3) P-4m2, 87.6 Å³ per formula unit, energy above the lowest 7.7 kcal/mol; a = 4.429 Å, c = 4.467 Å
   Cu (0.500, 0.500, 0.000): 4 Se at 2.46 Å
   As (0.000, 0.000, 0.500): 4 Se at 2.50 Å
   Se (0.500, 0.000, 0.242): 2 Cu at 2.46 Å, 2 As at 2.50 Å


## Polymorphs of CuAu3

a) I4/mmm, 62.3 Å³ per formula unit, energy above the lowest 0.7 kcal/mol
   Cu: 12 Au at 2.79 Å
   Au: 8 Au at 2.79 Å, 4 Cu at 2.81 Å
   Au: 4 Cu at 2.79 Å, 8 Au at 2.81 Å
b) Pm-3m, 62.1 Å³ per formula unit, energy above the lowest 0.0 kcal/mol
   Cu: 12 Au at 2.80 Å
   Au: 4 Cu at 2.80 Å, 8 Au at 2.80 Å
c) P6_3/mmc, 62.2 Å³ per formula unit, energy above the lowest 0.9 kcal/mol
   Cu: 12 Au at 2.79 Å
   Au: 8 Au at 2.75–2.83 Å, 4 Cu at 2.79 Å


## Polymorphs of CuAuO2 (±3 kJ/mol)

A) R-3m, 45.9 Å³ per formula unit, energy above the lowest 6.0 kJ/mol
   Cu: 6 O at 1.99 Å
   Au: 2 O at 2.00 Å
   O: 3 Cu at 1.99 Å, 1 Au at 2.00 Å

B) C2/m, 48.8 Å³ per formula unit, energy above the lowest 0.0 kJ/mol
   Cu: 6 O at 1.87–2.46 Å
   Au: 2 O at 1.99 Å
   O: 3 Cu at 1.87–2.46 Å, 1 Au at 1.99 Å


## Polymorphs of CuAuZn2

a) Fm-3m, 56.5 Å³ per formula unit, energy above the lowest 0.6 kJ/mol; a = 6.090 Å
   Zn (0.250, 0.250, 0.750): 4 Au at 2.64 Å, 4 Cu at 2.64 Å, 6 Zn at 3.04 Å
   Cu (0.000, 0.000, 0.000): 8 Zn at 2.64 Å, 6 Au at 3.04 Å
   Au (0.500, 0.000, 0.000): 8 Zn at 2.64 Å, 6 Cu at 3.04 Å

b) Pmmn, 56.4 Å³ per formula unit, energy above the lowest 0.0 kJ/mol; a = 4.413 Å, b = 5.656 Å, c = 4.521 Å; origin choice 2
   Zn (0.250, 0.499, 0.802): 4 Cu at 2.65–2.68 Å, 4 Au at 2.66 Å, 4 Zn at 2.82–2.84 Å
   Cu (0.750, 0.250, 0.694): 8 Zn at 2.65–2.68 Å, 4 Au at 2.83 Å
   Au (0.250, 0.250, 0.304): 8 Zn at 2.66 Å, 4 Cu at 2.83 Å


## Polymorphs of CuBiP2Se6 (±6 kJ/mol)

A) P-31c, 242.3 Å³ per formula unit, relative energy 2.3 kJ/mol
   Cu: 6 Se at 2.69 Å
   Bi: 6 Se at 2.95 Å
   P: 3 Se at 2.19 Å, 1 P at 2.25 Å
   Se: 1 P at 2.19 Å, 1 Cu at 2.69 Å, 1 Bi at 2.95 Å
B) R-3, 244.2 Å³ per formula unit, relative energy 0.0 kJ/mol
   Cu: 3 to 6 Se at 2.39–2.76 Å
   Bi: 6 Se at 2.89–2.98 Å
   P: 3 Se at 2.18–2.20 Å, 1 P at 2.24 Å
   Se: 1 P at 2.18–2.20 Å, 0 to 1 Cu at 2.39–2.76 Å, 1 Bi at 2.89–2.98 Å


## Polymorphs of CuBr (±1.3 kJ/mol)

A) Fm-3m, 38.4 Å³ per formula unit, relative energy 22.8 kJ/mol; a = 5.357 Å
   Cu (0.000, 0.500, 0.500): 6 Br at 2.68 Å
   Br (0.000, 0.000, 0.500): 6 Cu at 2.68 Å
B) Pa-3, 41.2 Å³ per formula unit, relative energy 8.9 kJ/mol; a = 6.907 Å
   Cu (0.140, 0.140, 0.140): 4 Br at 2.47–2.53 Å
   Br (0.649, 0.649, 0.649): 4 Cu at 2.47–2.53 Å
C) P4/nmm, 43.7 Å³ per formula unit, relative energy 6.1 kJ/mol; a = 3.962 Å, c = 5.561 Å; origin choice 2
   Cu (0.250, 0.750, 0.000): 4 Br at 2.50 Å
   Br (0.250, 0.250, 0.273): 4 Cu at 2.50 Å
D) F-43m, 45.4 Å³ per formula unit, relative energy 0.0 kJ/mol; a = 5.664 Å
   Cu (0.000, 0.000, 0.000): 4 Br at 2.45 Å
   Br (0.250, 0.750, 0.250): 4 Cu at 2.45 Å
E) P6_3/mmc, 44.9 Å³ per formula unit, relative energy 13.0 kJ/mol; a = 4.108 Å, c = 6.140 Å
   Cu (0.000, 0.000, 0.250): 3 Br at 2.37 Å
   Br (0.667, 0.333, 0.250): 3 Cu at 2.37 Å